Relaxed crystal structure (computed, ±1.2 kcal/mol per atom)

### GaN
Space group P1 (No. 1), 100 atoms in the conventional cell
Cell: a = 11.110 Å, b = 11.545 Å, c = 11.577 Å, α = 85.30 °, β = 89.70 °, γ = 87.40 °
Ga: neighbours 0 to 4 N at 1.77–2.22 Å, 0 to 3 Ga at 2.38–2.82 Å
N: neighbours 0 to 1 N at 1.10–1.47 Å, 0 to 5 Ga at 1.77–2.22 Å
Volume 29.6 Å³ per formula unit, formation energy 6 kcal/mol